Crystal structures (calculated, machine-learned potential, ±3 kJ/mol per atom)

### VO2
Space group P1 (No. 1), 18 atoms in the conventional cell
Cell: a = 4.915 Å, b = 4.926 Å, c = 9.014 Å, α = 92.30 °, β = 91.92 °, γ = 112.60 °
V ×1 at 0.5592 0.9336 0.7661
V ×1 at 0.0831 0.4380 0.2352
V ×1 at 0.9267 0.5471 0.7360
V ×1 at 0.4443 0.0801 0.2695
V ×1 at 0.5191 0.5092 0.5015
V ×1 at 0.9802 0.9972 0.0060
O ×1 at 0.7114 0.6881 0.8763
O ×1 at 0.2010 0.2126 0.3896
O ×1 at 0.7926 0.8052 0.6058
O ×1 at 0.3189 0.2845 0.1199
O ×1 at 0.9039 0.2300 0.8584
O ×1 at 0.4133 0.7544 0.3554
O ×1 at 0.2647 0.9150 0.8662
O ×1 at 0.7490 0.3975 0.3597
O ×1 at 0.6022 0.2561 0.6388
O ×1 at 0.0780 0.7242 0.1356
O ×1 at 0.2453 0.5898 0.6422
O ×1 at 0.7645 0.0799 0.1378
Volume 33.5 Å³ per formula unit, formation energy -698 kJ/mol

### VO2
Space group P-1 (No. 2), 12 atoms in the conventional cell
Cell: a = 3.725 Å, b = 6.306 Å, c = 6.346 Å, α = 106.16 °, β = 90.28 °, γ = 106.63 °
V ×2 at 0.3040 0.6073 0.7231
V ×2 at 0.3444 0.7970 0.3169
O ×2 at 0.3615 0.7217 0.9921
O ×2 at 0.2352 0.4741 0.3509
O ×2 at 0.4454 0.8861 0.6313
O ×2 at 0.1405 0.2642 0.7043
Volume 34.2 Å³ per formula unit, formation energy -721 kJ/mol

### V2O5
Space group P2_1/c (No. 14), 14 atoms in the conventional cell
Cell: a = 5.118 Å, b = 5.409 Å, c = 7.971 Å, β = 114.64 °
V ×4 at 0.2074 0.4691 0.2828
O ×4 at 0.9292 0.6613 0.2796
O ×2 at 0.5000 0.5000 0.5000
O ×4 at 0.3109 0.5606 0.1310
Volume 100.3 Å³ per formula unit, formation energy -1527 kJ/mol